Relaxed crystal structures (calculated, ±5 kJ/mol per atom)

### Cs2AgAuCl6
Space group I4/mmm (No. 139), 20 atoms in the conventional cell
Cell: a = 7.249 Å, c = 10.980 Å
Cs ×4 at 0.0000 0.5000 0.2500
Ag ×2 at 0.5000 0.5000 0.0000
Au ×2 at 0.5000 0.5000 0.5000
Cl ×4 at 0.0000 0.0000 0.2830
Cl ×8 at 0.7241 0.2759 0.5000
Volume 288.5 Å³ per formula unit, formation energy -1230 kJ/mol
Same arrangement of atoms: Cs2AgAuBr6, Rb2HgAuF6, Cs2HgAuF6, K2CuAuCl6

### Ag2Au3N6Cl17
Space group P1 (No. 1), 28 atoms in the conventional cell
Cell: a = 7.761 Å, b = 10.331 Å, c = 10.982 Å, α = 103.23 °, β = 110.10 °, γ = 108.90 °
Ag ×1 at 0.0104 0.3336 0.0152
Ag ×1 at 0.5793 0.8811 0.1455
Au ×1 at 0.9308 0.9271 0.9918
Au ×1 at 0.2168 0.6919 0.2720
Au ×1 at 0.6990 0.3548 0.6781
N ×1 at 0.9452 0.0545 0.5711
N ×1 at 0.4372 0.3845 0.9356
N ×1 at 0.5828 0.4038 0.0182
N ×1 at 0.0502 0.0147 0.6277
N ×1 at 0.3997 0.7420 0.6262
N ×1 at 0.7649 0.3918 0.3969
Cl ×1 at 0.9536 0.0648 0.1978
Cl ×1 at 0.9041 0.7920 0.7857
Cl ×1 at 0.7217 0.7174 0.9945
Cl ×1 at 0.1414 0.1358 0.9834
Cl ×1 at 0.2916 0.8210 0.6953
Cl ×1 at 0.5170 0.2951 0.2638
Cl ×1 at 0.3526 0.5715 0.6318
Cl ×1 at 0.8481 0.2654 0.4440
Cl ×1 at 0.4404 0.6381 0.2018
Cl ×1 at 0.3533 0.9234 0.2721
Cl ×1 at 0.3643 0.2414 0.5217
Cl ×1 at 0.6375 0.1933 0.7820
Cl ×1 at 0.0794 0.4564 0.2647
Cl ×1 at 0.0010 0.7450 0.3482
Cl ×1 at 0.7668 0.5073 0.5527
Cl ×1 at 0.0354 0.4761 0.8425
Cl ×1 at 0.4754 0.9762 0.9398
Volume 722.7 Å³ per formula unit, formation energy -89 kJ/mol

### Na2AgAuCl6
Space group Fm-3m (No. 225), 40 atoms in the conventional cell
Cell: a = 9.984 Å
Na ×8 at 0.2500 0.7500 0.7500
Ag ×4 at 0.5000 0.0000 0.5000
Au ×4 at 0.5000 0.5000 0.5000
Cl ×24 at 0.7471 0.0000 0.0000
Volume 248.8 Å³ per formula unit, formation energy -882 kJ/mol
Same arrangement of atoms: Na2LiSbCl6

### Rb2AgAuCl6
Space group I4/mmm (No. 139), 20 atoms in the conventional cell
Cell: a = 7.150 Å, c = 10.878 Å
Rb ×4 at 0.0000 0.5000 0.7500
Ag ×2 at 0.0000 0.0000 0.5000
Au ×2 at 0.0000 0.0000 0.0000
Cl ×4 at 0.0000 0.0000 0.7199
Cl ×8 at 0.7271 0.2729 0.5000
Volume 278.1 Å³ per formula unit, formation energy -1167 kJ/mol
Same arrangement of atoms: Rb2HgAuF6, Cs2AgAuCl6, K2CuAuCl6

### Cu2AgAu
Space group I4/mmm (No. 139), 8 atoms in the conventional cell
Cell: a = 3.987 Å, c = 7.146 Å
Cu ×4 at 0.0000 0.5000 0.7500
Ag ×2 at 0.5000 0.5000 0.5000
Au ×2 at 0.5000 0.5000 0.0000
Volume 56.8 Å³ per formula unit, formation energy -10 kJ/mol
Same arrangement of atoms: Mg2CdPb, PtCu2Au, NiPt2Ga, NiPt2Al

### Dy2AgAu
Space group Fm-3m (No. 225), 16 atoms in the conventional cell
Cell: a = 7.127 Å
Dy ×8 at 0.7500 0.2500 0.2500
Ag ×4 at 0.0000 0.5000 0.5000
Au ×4 at 0.0000 0.0000 0.5000
Volume 90.5 Å³ per formula unit, formation energy -219 kJ/mol
Same arrangement of atoms: LiEr2Tl, Eu2IrCu, BePd2Al, Eu2ZnTl